# Median bond lengths in relaxed crystals (computed, machine-learned potential)

| bond | neighbours | average length, median (Å) | average length, middle 80% (Å) | crystals | example |
| --- | --- | --- | --- | --- | --- |
| Eu–N | 6 | 2.61 | 2.50–2.65 | 4 | EuN |